# Crystal structures of Li3VH16O12 (calculated, ±20 kJ/mol)

A) P1, 277.9 Å³ per formula unit, relative energy 0.0 kJ/mol; a = 5.897 Å, b = 6.483 Å, c = 7.271 Å, α = 89.0 °, β = 89.5 °, γ = 89.0 °
   Li: 4 O at 1.92–1.97 Å
   V: 4 O at 1.72 Å
   H: 1 O at 0.98 Å
   O: 0 to 1 V at 1.72 Å, 0 to 2 Li at 1.92–1.97 Å, 0 to 2 H at 0.98 Å
B) Pc, 282.0 Å³ per formula unit, relative energy 4.6 kJ/mol; a = 7.296 Å, b = 6.491 Å, c = 12.869 Å, β = 112.3 °
   Li: 4 O at 1.88–1.99 Å
   V: 4 O at 1.70–1.73 Å
   H: 1 O at 0.97–0.99 Å
   O: 0 to 1 V at 1.70–1.73 Å, 0 to 2 Li at 1.88–1.99 Å, 0 to 2 H at 0.97–0.99 Å